## Crystal structures (calculated, machine-learned potential, ±3 kJ/mol per atom)

### NaTi2O3
Space group P6_3/mcm (No. 193), 24 atoms in the conventional cell
Cell: a = 5.087 Å, c = 10.440 Å
Na ×4 at 0.6667 0.3333 0.0000; neighbours 6 O at 2.20 Å
Ti ×6 at 0.6597 0.6597 0.2500; neighbours 6 O at 2.10–2.17 Å
Ti ×2 at 0.0000 0.0000 0.0000; neighbours 6 O at 2.09 Å
O ×12 at 0.6850 0.6850 0.6280; neighbours 4 Ti at 2.09–2.17 Å, 2 Na at 2.20 Å
Volume 58.5 Å³ per formula unit, formation energy -1545 kJ/mol

### BaSr4Fe5O10
Space group P2/m (No. 10), 20 atoms in the conventional cell
Cell: a = 5.329 Å, b = 3.986 Å, c = 13.213 Å, β = 94.28 °
Ba ×1 at 0.5000 0.5000 0.5000; neighbours 8 O at 2.66–2.78 Å
Sr ×2 at 0.9102 0.5000 0.2962; neighbours 8 O at 2.59–2.70 Å
Sr ×2 at 0.3017 0.5000 0.0976; neighbours 8 O at 2.59–2.67 Å
Fe ×1 at 0.0000 0.0000 0.5000; neighbours 4 O at 1.99 Å
Fe ×2 at 0.5872 0.0000 0.7072; neighbours 4 O at 1.99 Å
Fe ×2 at 0.8024 0.0000 0.0990; neighbours 4 O at 1.99 Å
O ×1 at 0.5000 0.0000 0.0000; neighbours 2 Fe at 2.00 Å, 4 Sr at 2.64 Å
O ×1 at 0.0000 0.5000 0.5000; neighbours 2 Fe at 1.99 Å, 2 Ba at 2.66 Å, 2 Sr at 2.70 Å
O ×2 at 0.2798 0.0000 0.6099; neighbours 2 Fe at 2.00 Å, 2 Sr at 2.59 Å, 2 Ba at 2.78 Å
O ×2 at 0.8931 0.0000 0.8038; neighbours 2 Fe at 1.99 Å, 4 Sr at 2.64 Å
O ×2 at 0.5902 0.5000 0.7081; neighbours 2 Fe at 1.99 Å, 3 Sr at 2.59–2.67 Å, 1 Ba at 2.76 Å
O ×2 at 0.8024 0.5000 0.0991; neighbours 2 Fe at 1.99 Å, 4 Sr at 2.62–2.67 Å
Volume 279.9 Å³ per formula unit, formation energy -4397 kJ/mol

* * *

## Crystal structures (±1.5 kcal/mol per atom)

RbPbF3
Space group R3c (No. 161), 30 atoms in the conventional cell
Cell: a = 6.781 Å, c = 15.091 Å
Rb ×6 at 0.6667 0.3333 0.0928; neighbours 6 F at 2.79–2.85 Å
Pb ×6 at 0.6667 0.3333 0.3454; neighbours 6 F at 2.27–2.61 Å
F ×18 at 0.5639 0.9405 0.7759; neighbours 2 Pb at 2.27–2.61 Å, 2 Rb at 2.79–2.85 Å
Volume 100.1 Å³ per formula unit, formation energy -295 kcal/mol

Sr3Te4O11
Space group P-1 (No. 2), 36 atoms in the conventional cell
Cell: a = 7.465 Å, b = 9.214 Å, c = 9.499 Å, α = 98.08 °, β = 109.39 °, γ = 101.97 °
Sr ×2 at 0.2961 0.0415 0.1159; neighbours 9 O at 2.54–2.92 Å
Sr ×2 at 0.8646 0.0798 0.3218; neighbours 8 O at 2.43–3.23 Å
Sr ×2 at 0.3075 0.5294 0.6174; neighbours 7 O at 2.47–2.73 Å
Te ×2 at 0.9202 0.6385 0.8000; neighbours 3 O at 1.86–1.88 Å
Te ×2 at 0.0141 0.2538 0.7744; neighbours 4 O at 1.84–2.16 Å
Te ×2 at 0.4591 0.6935 0.0460; neighbours 3 O at 1.84–1.95 Å
Te ×2 at 0.5031 0.8104 0.4600; neighbours 3 O at 1.85–1.91 Å
O ×2 at 0.5598 0.9018 0.1271; neighbours 1 Te at 1.86 Å, 3 Sr at 2.47–2.92 Å
O ×2 at 0.9524 0.8956 0.1154; neighbours 1 Te at 1.85 Å, 3 Sr at 2.59–2.74 Å
O ×2 at 0.2029 0.2299 0.3027; neighbours 1 Te at 1.86 Å, 2 Sr at 2.66–2.69 Å
O ×2 at 0.6902 0.6346 0.1638; neighbours 2 Te at 1.95–2.07 Å, 1 Sr at 2.73 Å
O ×2 at 0.5215 0.6894 0.8744; neighbours 1 Te at 1.84 Å, 2 Sr at 2.47–2.54 Å
O ×2 at 0.9693 0.8459 0.4014; neighbours 1 Te at 1.84 Å, 2 Sr at 2.43–2.57 Å
O ×2 at 0.6028 0.1810 0.3890; neighbours 1 Te at 1.85 Å, 3 Sr at 2.55–2.74 Å
O ×2 at 0.2973 0.8618 0.3104; neighbours 2 Te at 1.91–2.16 Å, 1 Sr at 2.65 Å
O ×2 at 0.1655 0.7846 0.9055; neighbours 1 Te at 1.88 Å, 2 Sr at 2.61–2.64 Å
O ×2 at 0.5734 0.3993 0.6093; neighbours 1 Te at 1.85 Å, 2 Sr at 2.54–2.70 Å
O ×2 at 0.0088 0.4431 0.3572; neighbours 1 Te at 1.86 Å, 3 Sr at 2.51–3.23 Å
Volume 293.6 Å³ per formula unit, formation energy -850 kcal/mol

Mg6YC
Space group P1 (No. 1), 8 atoms in the conventional cell
Cell: a = 3.434 Å, b = 6.421 Å, c = 8.273 Å, α = 76.77 °, β = 89.84 °, γ = 89.54 °
Y ×1 at 0.4946 0.2367 0.4833; neighbours 2 C at 2.33 Å, 10 Mg at 3.08–3.69 Å, 2 Y at 3.43 Å
Mg ×1 at 0.4989 0.9529 0.9114; neighbours 10 Mg at 3.02–3.45 Å, 1 Y at 3.59 Å
Mg ×1 at 0.5047 0.4329 0.8631; neighbours 10 Mg at 3.02–3.45 Å, 1 Y at 3.64 Å
Mg ×1 at 0.5015 0.8137 0.3685; neighbours 2 C at 2.28 Å, 8 Mg at 2.96–3.43 Å, 2 Y at 3.08–3.61 Å
Mg ×1 at 0.0034 0.6056 0.1414; neighbours 10 Mg at 2.96–3.46 Å, 2 Y at 3.65–3.69 Å
Mg ×1 at 0.9980 0.1419 0.1496; neighbours 1 C at 2.19 Å, 10 Mg at 2.96–3.46 Å, 2 Y at 3.42 Å
Mg ×1 at 0.0006 0.7936 0.6630; neighbours 1 C at 2.20 Å, 8 Mg at 2.96–3.43 Å, 2 Y at 3.36 Å
C ×1 at 0.9983 0.0227 0.4197; neighbours 4 Mg at 2.19–2.28 Å, 2 Y at 2.33 Å
Volume 177.6 Å³ per formula unit, formation energy 6 kcal/mol

BeN2F4
Space group P1 (No. 1), 56 atoms in the conventional cell
Cell: a = 5.336 Å, b = 11.328 Å, c = 13.203 Å, α = 89.96 °, β = 89.97 °, γ = 89.89 °
Be ×1 at 0.8376 0.8589 0.0199; neighbours 3 F at 1.41–1.60 Å
Be ×1 at 0.1643 0.3578 0.9797; neighbours 3 F at 1.41–1.60 Å
Be ×1 at 0.6621 0.8596 0.5204; neighbours 3 F at 1.41–1.60 Å
Be ×1 at 0.3363 0.3590 0.4794; neighbours 3 F at 1.41–1.60 Å
Be ×1 at 0.8163 0.7895 0.1739; neighbours 3 F at 1.40–1.54 Å
Be ×1 at 0.1799 0.2880 0.8258; neighbours 3 F at 1.40–1.54 Å
Be ×1 at 0.6826 0.7887 0.6739; neighbours 3 F at 1.40–1.54 Å
Be ×1 at 0.3198 0.2878 0.3260; neighbours 3 F at 1.40–1.54 Å
N ×1 at 0.2206 0.6618 0.1638; neighbours 1 F at 1.30 Å
N ×1 at 0.7813 0.1625 0.8373; neighbours 1 F at 1.30 Å
N ×1 at 0.2801 0.6626 0.6635; neighbours 1 F at 1.30 Å
N ×1 at 0.7200 0.1625 0.3370; neighbours 1 F at 1.30 Å
N ×1 at 0.4296 0.0124 0.1550; neighbours 1 F at 1.31 Å
N ×1 at 0.5716 0.5140 0.8447; neighbours 1 F at 1.31 Å
N ×1 at 0.0703 0.0138 0.6554; neighbours 1 F at 1.31 Å
N ×1 at 0.9279 0.5147 0.3442; neighbours 1 F at 1.31 Å
N ×1 at 0.3962 0.8076 0.4371; neighbours 1 N at 1.23 Å, 1 F at 1.35 Å
N ×1 at 0.6016 0.3070 0.5633; neighbours 1 N at 1.23 Å, 1 F at 1.35 Å
N ×1 at 0.1031 0.8056 0.9369; neighbours 1 N at 1.23 Å, 1 F at 1.35 Å
N ×1 at 0.8989 0.3062 0.0636; neighbours 1 N at 1.23 Å, 1 F at 1.35 Å
N ×1 at 0.7706 0.3563 0.1278; neighbours 1 N at 1.23 Å, 1 F at 1.35 Å
N ×1 at 0.2329 0.8546 0.8727; neighbours 1 N at 1.23 Å, 1 F at 1.35 Å
N ×1 at 0.7300 0.3566 0.6275; neighbours 1 N at 1.23 Å, 1 F at 1.35 Å
N ×1 at 0.2673 0.8572 0.3728; neighbours 1 N at 1.23 Å, 1 F at 1.35 Å
F ×1 at 0.8468 0.1897 0.0679; neighbours 1 N at 1.35 Å
F ×1 at 0.1541 0.6889 0.9336; neighbours 1 N at 1.35 Å
F ×1 at 0.6536 0.1904 0.5674; neighbours 1 N at 1.35 Å
F ×1 at 0.3444 0.6911 0.4334; neighbours 1 N at 1.35 Å
F ×1 at 0.7362 0.7637 0.2723; neighbours 1 Be at 1.40 Å
F ×1 at 0.2594 0.2625 0.7273; neighbours 1 Be at 1.40 Å
F ×1 at 0.7637 0.7622 0.7721; neighbours 1 Be at 1.40 Å
F ×1 at 0.2400 0.2612 0.2278; neighbours 1 Be at 1.40 Å
F ×1 at 0.8260 0.4724 0.1202; neighbours 1 N at 1.35 Å
F ×1 at 0.1785 0.9710 0.8792; neighbours 1 N at 1.35 Å
F ×1 at 0.6747 0.4729 0.6202; neighbours 1 N at 1.35 Å
F ×1 at 0.3225 0.9735 0.3796; neighbours 1 N at 1.35 Å
F ×1 at 0.8126 0.9388 0.4647; neighbours 1 Be at 1.41 Å
F ×1 at 0.1843 0.4381 0.5348; neighbours 1 Be at 1.41 Å
F ×1 at 0.6873 0.9381 0.9638; neighbours 1 Be at 1.41 Å
F ×1 at 0.3172 0.4360 0.0354; neighbours 1 Be at 1.41 Å
F ×1 at 0.9589 0.8930 0.1268; neighbours 2 Be at 1.53–1.60 Å
F ×1 at 0.0414 0.3928 0.8733; neighbours 2 Be at 1.53–1.60 Å
F ×1 at 0.5409 0.8931 0.6275; neighbours 2 Be at 1.53–1.60 Å
F ×1 at 0.4589 0.3926 0.3727; neighbours 2 Be at 1.53–1.60 Å
F ×1 at 0.3213 0.0689 0.0803; neighbours 1 N at 1.31 Å
F ×1 at 0.6790 0.5700 0.9197; neighbours 1 N at 1.31 Å
F ×1 at 0.1792 0.0695 0.5805; neighbours 1 N at 1.31 Å
F ×1 at 0.8180 0.5701 0.4191; neighbours 1 N at 1.31 Å
F ×1 at 0.3538 0.5850 0.2134; neighbours 1 N at 1.30 Å
F ×1 at 0.6479 0.0871 0.7867; neighbours 1 N at 1.30 Å
F ×1 at 0.1488 0.5853 0.7131; neighbours 1 N at 1.30 Å
F ×1 at 0.8511 0.0858 0.2864; neighbours 1 N at 1.30 Å
F ×1 at 0.7239 0.7433 0.0710; neighbours 2 Be at 1.54–1.59 Å
F ×1 at 0.2742 0.2414 0.9284; neighbours 2 Be at 1.54–1.59 Å
F ×1 at 0.7751 0.7432 0.5707; neighbours 2 Be at 1.54–1.59 Å
F ×1 at 0.2255 0.2425 0.4290; neighbours 2 Be at 1.54–1.59 Å
Volume 99.8 Å³ per formula unit, formation energy -157 kcal/mol

SrCa7Mn7CrO20
Space group P1 (No. 1), 36 atoms in the conventional cell
Cell: a = 7.478 Å, b = 7.582 Å, c = 7.816 Å, α = 91.63 °, β = 90.76 °, γ = 91.05 °
Sr ×1 at 0.2458 0.7326 0.2518; neighbours 10 O at 2.44–3.30 Å
Ca ×1 at 0.2809 0.2728 0.2832; neighbours 9 O at 2.38–3.12 Å
Ca ×1 at 0.2513 0.7167 0.7509; neighbours 7 O at 2.29–2.56 Å
Ca ×1 at 0.2822 0.2611 0.7395; neighbours 9 O at 2.37–3.00 Å
Ca ×1 at 0.7324 0.7627 0.2677; neighbours 7 O at 2.29–2.94 Å
Ca ×1 at 0.7508 0.2817 0.2784; neighbours 9 O at 2.34–3.11 Å
Ca ×1 at 0.7346 0.7472 0.7418; neighbours 7 O at 2.28–3.02 Å
Ca ×1 at 0.7499 0.2921 0.7313; neighbours 9 O at 2.31–3.14 Å
Mn ×1 at 0.0032 0.4740 0.9950; neighbours 5 O at 1.87–2.22 Å
Mn ×1 at 0.9933 0.0121 0.4920; neighbours 5 O at 1.89–2.18 Å
Mn ×1 at 0.0001 0.5156 0.5060; neighbours 6 O at 1.90–2.17 Å
Mn ×1 at 0.4861 0.9845 0.0055; neighbours 5 O at 1.88–2.16 Å
Mn ×1 at 0.5088 0.4937 0.0044; neighbours 6 O at 1.89–2.15 Å
Mn ×1 at 0.4970 0.0067 0.5076; neighbours 5 O at 1.91–1.95 Å
Mn ×1 at 0.5062 0.5073 0.5046; neighbours 5 O at 1.88–1.92 Å
Cr ×1 at 0.0257 0.0287 0.0163; neighbours 3 O at 1.74–1.77 Å
O ×1 at 0.0068 0.2047 0.8775; neighbours 1 Cr at 1.75 Å, 1 Mn at 2.22 Å, 2 Ca at 2.34–2.37 Å
O ×1 at 0.0449 0.7682 0.4994; neighbours 2 Mn at 1.90–1.94 Å, 1 Sr at 2.48 Å, 3 Ca at 2.53–3.02 Å
O ×1 at 0.9541 0.2608 0.5147; neighbours 2 Mn at 1.92–1.96 Å, 4 Ca at 2.31–3.06 Å
O ×1 at 0.5975 0.7648 0.0031; neighbours 2 Mn at 1.88–2.15 Å, 2 Ca at 2.29 Å, 1 Sr at 3.30 Å
O ×1 at 0.4388 0.2268 0.0133; neighbours 2 Mn at 1.88–2.08 Å, 3 Ca at 2.45–3.11 Å
O ×1 at 0.5398 0.2566 0.5007; neighbours 2 Mn at 1.92 Å, 4 Ca at 2.37–2.70 Å
O ×1 at 0.2106 0.8962 0.9874; neighbours 1 Cr at 1.74 Å, 1 Mn at 2.16 Å, 1 Ca at 2.29 Å, 1 Sr at 2.45 Å
O ×1 at 0.2570 0.5254 0.9755; neighbours 2 Mn at 1.91–1.94 Å, 3 Ca at 2.31–3.12 Å, 1 Sr at 2.64 Å
O ×1 at 0.2432 0.0551 0.4939; neighbours 2 Mn at 1.89–1.94 Å, 2 Ca at 2.38–2.45 Å, 1 Sr at 3.05 Å
O ×1 at 0.2535 0.4886 0.5270; neighbours 2 Mn at 1.90 Å, 3 Ca at 2.42–2.49 Å, 1 Sr at 2.88 Å
O ×1 at 0.7502 0.4264 0.0178; neighbours 2 Mn at 1.89–1.93 Å, 2 Ca at 2.34–2.43 Å
O ×1 at 0.7446 0.9539 0.5294; neighbours 2 Mn at 1.91–1.93 Å, 3 Ca at 2.32–2.97 Å
O ×1 at 0.7513 0.5582 0.4841; neighbours 2 Mn at 1.88–1.90 Å, 4 Ca at 2.33–2.83 Å
O ×1 at 0.9253 0.0125 0.2195; neighbours 1 Cr at 1.77 Å, 1 Mn at 2.18 Å, 2 Ca at 2.40–2.48 Å, 1 Sr at 3.24 Å
O ×1 at 0.0278 0.4646 0.2332; neighbours 2 Mn at 1.87–2.17 Å, 2 Ca at 2.44–2.51 Å, 1 Sr at 2.58 Å
O ×1 at 0.9692 0.5624 0.7770; neighbours 2 Mn at 1.87–2.15 Å, 3 Ca at 2.28–2.62 Å
O ×1 at 0.4977 0.9723 0.2599; neighbours 2 Mn at 1.95–1.99 Å, 3 Ca at 2.39–2.99 Å, 1 Sr at 2.59 Å
O ×1 at 0.4885 0.5222 0.2641; neighbours 2 Mn at 1.89–2.04 Å, 3 Ca at 2.43–2.71 Å, 1 Sr at 2.44 Å
O ×1 at 0.4782 0.9730 0.7514; neighbours 2 Mn at 1.94–1.99 Å, 4 Ca at 2.56–3.14 Å
O ×1 at 0.5227 0.5178 0.7451; neighbours 2 Mn at 1.88–2.04 Å, 4 Ca at 2.33–2.63 Å
Volume 442.8 Å³ per formula unit, formation energy -2108 kcal/mol

TiU2H3
Space group P-62m (No. 189), 6 atoms in the conventional cell
Cell: a = 5.139 Å, c = 3.202 Å
U ×2 at 0.6667 0.3333 0.5000; neighbours 6 H at 2.28 Å
Ti ×1 at 0.0000 0.0000 0.0000; neighbours 3 H at 1.89 Å
H ×3 at 0.3687 0.0000 0.0000; neighbours 1 Ti at 1.89 Å, 4 U at 2.28 Å
Volume 73.2 Å³ per formula unit, formation energy -17 kcal/mol

CaU2H4Si2O12
Space group P2_1/c (No. 14), 84 atoms in the conventional cell
Cell: a = 6.905 Å, b = 11.786 Å, c = 13.939 Å, β = 90.30 °
Ca ×4 at 0.2475 0.9933 0.2102; neighbours 6 O at 2.16–2.56 Å
U ×4 at 0.2540 0.2582 0.0839; neighbours 7 O at 1.79–2.50 Å
U ×4 at 0.9925 0.2161 0.3378; neighbours 7 O at 1.85–2.61 Å
Si ×4 at 0.8073 0.3004 0.0923; neighbours 4 O at 1.60–1.66 Å
Si ×4 at 0.4544 0.2400 0.3331; neighbours 4 O at 1.56–1.68 Å
H ×4 at 0.2034 0.9849 0.4024; neighbours 1 O at 0.97 Å
H ×4 at 0.3676 0.5715 0.1409; neighbours 1 O at 0.97 Å
H ×4 at 0.3627 0.6405 0.4277; neighbours 1 O at 0.97 Å
H ×4 at 0.3350 0.4951 0.3827
O ×4 at 0.3893 0.7212 0.4236; neighbours 1 H at 0.97 Å, 1 Si at 1.66 Å, 1 U at 2.50 Å
O ×4 at 0.9453 0.2491 0.1744; neighbours 1 Si at 1.60 Å, 2 U at 2.33–2.49 Å
O ×4 at 0.9501 0.1953 0.5024; neighbours 1 Si at 1.60 Å, 2 U at 2.33–2.44 Å
O ×4 at 0.3162 0.1983 0.2428; neighbours 1 Si at 1.65 Å, 2 U at 2.36–2.61 Å, 1 Ca at 2.50 Å
O ×4 at 0.7115 0.4237 0.1172; neighbours 1 H at 0.97 Å, 1 Si at 1.63 Å, 1 Ca at 2.56 Å
O ×4 at 0.9798 0.3716 0.3522; neighbours 1 U at 1.85 Å, 1 Ca at 2.29 Å
O ×4 at 0.3058 0.2196 0.4221; neighbours 1 Si at 1.63 Å, 2 U at 2.30–2.46 Å
O ×4 at 0.2327 0.1058 0.0671; neighbours 1 U at 1.82 Å, 1 Ca at 2.40 Å
O ×4 at 0.3559 0.6514 0.1563; neighbours 1 H at 0.97 Å, 1 Si at 1.68 Å, 1 U at 2.53 Å
O ×4 at 0.5490 0.3597 0.3215; neighbours 1 Si at 1.56 Å, 1 Ca at 2.16 Å
O ×4 at 0.2908 0.0942 0.6066; neighbours 1 U at 1.79 Å
O ×4 at 0.0164 0.0608 0.3197; neighbours 1 U at 1.85 Å, 1 Ca at 2.35 Å
Volume 283.6 Å³ per formula unit, formation energy -1224 kcal/mol

MgLaHg2
Space group Fm-3m (No. 225), 16 atoms in the conventional cell
Cell: a = 7.319 Å
La ×4 at 0.5000 0.5000 0.5000; neighbours 8 Hg at 3.17 Å, 6 Mg at 3.66 Å
Mg ×4 at 0.5000 0.0000 0.5000; neighbours 8 Hg at 3.17 Å, 6 La at 3.66 Å
Hg ×8 at 0.2500 0.7500 0.7500; neighbours 4 La at 3.17 Å, 4 Mg at 3.17 Å
Volume 98.0 Å³ per formula unit, formation energy -54 kcal/mol